# Crystal structures (calculated, from a machine-learned potential, ±0.7 kcal/mol per atom)

LiTi2Te4
Space group C2/m (No. 12), 14 atoms in the conventional cell
Cell: a = 15.168 Å, b = 3.811 Å, c = 6.620 Å, β = 115.37 °
Li ×2; neighbours 6 Te at 2.83 Å, 2 Ti at 3.42 Å
Ti ×4; neighbours 6 Te at 2.76–2.80 Å, 1 Li at 3.42 Å, 6 Ti at 3.67–3.97 Å
Te ×4; neighbours 3 Ti at 2.76 Å, 1 Li at 2.83 Å
Te ×4; neighbours 3 Ti at 2.79 Å, 2 Li at 2.83 Å
Volume 172.9 Å³ per formula unit, formation energy -146 kcal/mol

Li4Mn13O24
Space group P1 (No. 1), 41 atoms in the conventional cell
Cell: a = 5.909 Å, b = 8.106 Å, c = 9.968 Å, α = 66.16 °, β = 75.80 °, γ = 89.72 °
Li ×1; neighbours 4 O at 1.88–1.98 Å
Li ×1; neighbours 4 O at 1.88–2.02 Å
Li ×1; neighbours 4 O at 1.97–2.03 Å
Li ×1; neighbours 4 O at 1.90–2.02 Å
Mn ×1; neighbours 6 O at 1.87–1.96 Å, 1 Mn at 2.82 Å
Mn ×1; neighbours 6 O at 1.88–1.95 Å, 1 Mn at 2.82 Å
Mn ×1; neighbours 6 O at 1.91–2.17 Å
Mn ×1; neighbours 6 O at 1.87–1.94 Å, 1 Mn at 2.80 Å
Mn ×1; neighbours 6 O at 1.92–2.19 Å
Mn ×1; neighbours 6 O at 1.93–2.19 Å
Mn ×1; neighbours 6 O at 1.88–1.95 Å, 1 Mn at 2.80 Å
Mn ×1; neighbours 6 O at 1.91–2.18 Å
Mn ×1; neighbours 6 O at 1.88–1.94 Å, 1 Mn at 2.79 Å
Mn ×1; neighbours 6 O at 1.91–2.17 Å
Mn ×1; neighbours 6 O at 1.90–1.96 Å
Mn ×1; neighbours 6 O at 1.87–1.95 Å, 1 Mn at 2.79 Å
Mn ×1; neighbours 4 O at 1.97–1.99 Å
O ×1; neighbours 3 Mn at 1.90–1.93 Å
O ×1; neighbours 3 Mn at 1.87–2.19 Å, 1 Li at 1.94 Å
O ×1; neighbours 3 Mn at 1.91–1.92 Å
O ×1; neighbours 3 Mn at 1.94–1.97 Å, 1 Li at 1.98 Å
O ×1; neighbours 3 Mn at 1.89–1.94 Å
O ×1; neighbours 3 Mn at 1.87–2.16 Å, 1 Li at 1.88 Å
O ×1; neighbours 3 Mn at 1.93–1.96 Å, 1 Li at 1.97 Å
O ×1; neighbours 3 Mn at 1.88–2.19 Å, 1 Li at 1.95 Å
O ×1; neighbours 3 Mn at 1.93–1.95 Å, 1 Li at 2.01 Å
O ×1; neighbours 3 Mn at 1.87–2.17 Å, 1 Li at 1.92 Å
O ×1; neighbours 4 Mn at 1.92–2.17 Å
O ×1; neighbours 3 Mn at 1.87–2.15 Å, 1 Li at 1.88 Å
O ×1; neighbours 3 Mn at 1.90–1.94 Å
O ×1; neighbours 3 Mn at 1.92–1.95 Å, 1 Li at 2.00 Å
O ×1; neighbours 3 Mn at 1.92–1.96 Å, 1 Li at 1.97 Å
O ×1; neighbours 3 Mn at 1.94–1.98 Å, 1 Li at 2.02 Å
O ×1; neighbours 3 Mn at 1.93–1.98 Å, 1 Li at 2.02 Å
O ×1; neighbours 3 Mn at 1.92–1.95 Å, 1 Li at 2.02 Å
O ×1; neighbours 3 Mn at 1.92–1.95 Å, 1 Li at 2.03 Å
O ×1; neighbours 4 Mn at 1.91–2.17 Å
O ×1; neighbours 3 Mn at 1.92–1.94 Å, 1 Li at 1.97 Å
O ×1; neighbours 4 Mn at 1.90–2.18 Å
O ×1; neighbours 3 Mn at 1.88–2.16 Å, 1 Li at 1.90 Å
O ×1; neighbours 4 Mn at 1.92–2.18 Å
Volume 421.0 Å³ per formula unit, formation energy -1929 kcal/mol

* * *

# Crystal structure (±0.05 eV per atom)

LaAu2Hg
Space group Fm-3m (No. 225), 16 atoms in the conventional cell
Cell: a = 7.095 Å
La ×4 at 0.0000 0.5000 0.0000
Hg ×4 at 0.0000 0.5000 0.5000
Au ×8 at 0.2500 0.7500 0.2500
Volume 89.3 Å³ per formula unit, formation energy -2.37 eV per formula unit